Crystal structure (computed, ±5 kJ/mol per atom)

### ZrC
Space group P6_3/mmc (No. 194), 4 atoms in the conventional cell
Cell: a = 3.349 Å, c = 5.284 Å
Zr ×2 at 0.3333 0.6667 0.2500; neighbours 6 C at 2.34 Å, 12 Zr at 3.27–3.35 Å
C ×2 at 0.0000 0.0000 0.0000; neighbours 6 Zr at 2.34 Å
Volume 25.7 Å³ per formula unit, formation energy -162 kJ/mol
Same arrangement of atoms: HfC